# Crystal structures (calculated, machine-learned potential, ±0.03 eV/atom)

### NaGa2P2O9
Space group P2_1/c (No. 14), 56 atoms in the conventional cell
Cell: a = 8.895 Å, b = 9.042 Å, c = 9.663 Å, β = 120.46 °
Na ×4; neighbours 6 O at 2.36–2.62 Å
Ga ×4; neighbours 6 O at 1.87–2.12 Å
Ga ×4; neighbours 5 O at 1.82–2.25 Å
P ×4; neighbours 4 O at 1.52–1.54 Å
P ×4; neighbours 4 O at 1.52–1.56 Å
O ×4; neighbours 3 Ga at 2.02–2.25 Å
O ×4; neighbours 1 P at 1.53 Å, 1 Ga at 1.98 Å, 1 Na at 2.36 Å
O ×4; neighbours 1 P at 1.53 Å, 1 Ga at 1.92 Å, 1 Na at 2.41 Å
O ×4; neighbours 1 P at 1.53 Å, 1 Ga at 1.87 Å, 1 Na at 2.45 Å
O ×4; neighbours 1 P at 1.52 Å, 1 Ga at 1.89 Å
O ×4; neighbours 1 P at 1.54 Å, 1 Ga at 1.86 Å, 1 Na at 2.39 Å
O ×4; neighbours 1 P at 1.52 Å, 1 Ga at 1.89 Å, 1 Na at 2.62 Å
O ×4; neighbours 1 P at 1.54 Å, 1 Ga at 1.82 Å
O ×4; neighbours 1 P at 1.56 Å, 1 Ga at 1.86 Å, 1 Na at 2.43 Å
Volume 167.5 Å³ per formula unit, formation energy -2.315 eV/atom

---

### Na3GaP2O8
Space group P-1 (No. 2), 56 atoms in the conventional cell
Cell: a = 8.772 Å, b = 8.832 Å, c = 9.208 Å, α = 89.31 °, β = 70.79 °, γ = 87.93 °
Na ×2; neighbours 6 O at 2.30–2.67 Å
Na ×2; neighbours 5 O at 2.23–2.45 Å
Na ×2; neighbours 6 O at 2.23–2.96 Å
Na ×2; neighbours 5 O at 2.25–2.52 Å
Na ×2; neighbours 8 O at 2.32–2.92 Å
Na ×2; neighbours 7 O at 2.29–3.05 Å
Ga ×2; neighbours 5 O at 1.86–1.98 Å
Ga ×2; neighbours 5 O at 1.89–1.98 Å
P ×2; neighbours 4 O at 1.51–1.57 Å
P ×2; neighbours 4 O at 1.51–1.58 Å
P ×2; neighbours 4 O at 1.51–1.55 Å
P ×2; neighbours 4 O at 1.51–1.55 Å
O ×2; neighbours 1 P at 1.57 Å, 1 Ga at 1.89 Å, 2 Na at 2.52–2.56 Å
O ×2; neighbours 1 P at 1.52 Å, 4 Na at 2.26–2.67 Å
O ×2; neighbours 1 P at 1.58 Å, 1 Ga at 1.86 Å, 2 Na at 2.37–2.76 Å
O ×2; neighbours 1 P at 1.51 Å, 3 Na at 2.30–2.33 Å
O ×2; neighbours 1 P at 1.55 Å, 1 Ga at 1.88 Å, 1 Na at 2.31 Å
O ×2; neighbours 1 P at 1.51 Å, 3 Na at 2.25–2.94 Å
O ×2; neighbours 1 P at 1.54 Å, 1 Ga at 1.94 Å, 2 Na at 2.45–2.80 Å
O ×2; neighbours 1 P at 1.55 Å, 1 Ga at 1.90 Å, 1 Na at 2.40 Å
O ×2; neighbours 1 P at 1.55 Å, 1 Ga at 1.88 Å, 2 Na at 2.67–3.05 Å
O ×2; neighbours 1 P at 1.55 Å, 1 Ga at 1.98 Å, 2 Na at 2.37–2.47 Å
O ×2; neighbours 1 P at 1.55 Å, 1 Ga at 1.89 Å, 1 Na at 2.77 Å
O ×2; neighbours 1 P at 1.51 Å, 4 Na at 2.23–2.92 Å
O ×2; neighbours 1 P at 1.51 Å, 3 Na at 2.23–2.96 Å
O ×2; neighbours 1 P at 1.54 Å, 1 Ga at 1.98 Å, 2 Na at 2.38–2.55 Å
O ×2; neighbours 1 P at 1.52 Å, 4 Na at 2.36–2.58 Å
O ×2; neighbours 1 P at 1.55 Å, 1 Ga at 1.92 Å, 1 Na at 2.37 Å
Volume 168.3 Å³ per formula unit, formation energy -2.526 eV/atom

---

### NaGa4PS5O24
Space group P1 (No. 1), 105 atoms in the conventional cell
Cell: a = 8.063 Å, b = 8.064 Å, c = 21.981 Å, α = 89.71 °, β = 89.77 °, γ = 60.21 °
Na: neighbours 7 O at 2.33–3.04 Å
Ga: neighbours 6 O at 1.83–2.02 Å
P: neighbours 4 O at 1.51–1.54 Å
S: neighbours 4 O at 1.45–1.49 Å
O: neighbours 0 to 1 S at 1.45–1.49 Å, 1 Ga at 1.83–2.02 Å, 0 to 1 P at 1.51–1.54 Å, 0 to 1 Na at 2.33–3.04 Å
Volume 413.5 Å³ per formula unit, formation energy -1.904 eV/atom

---

### Na3Sc2Ga2P3S3O24
Space group P1 (No. 1), 111 atoms in the conventional cell
Cell: a = 8.582 Å, b = 8.590 Å, c = 21.873 Å, α = 89.73 °, β = 89.58 °, γ = 60.11 °
Na: neighbours 6 to 8 O at 2.29–3.04 Å
Sc: neighbours 6 O at 1.95–2.19 Å
Ga: neighbours 6 O at 1.82–2.28 Å
P: neighbours 4 O at 1.51–1.55 Å
S: neighbours 4 O at 1.45–1.48 Å
O: neighbours 0 to 1 P at 1.51–1.55 Å, 0 to 1 Ga at 1.82–2.28 Å, 0 to 2 Na at 2.29–3.04 Å, 0 to 1 S at 1.45–1.48 Å, 0 to 1 Sc at 1.95–2.19 Å
Volume 466.0 Å³ per formula unit, formation energy -2.447 eV/atom

---

### Na3Ga2Sn2P5SO24
Space group P1 (No. 1), 111 atoms in the conventional cell
Cell: a = 8.527 Å, b = 8.528 Å, c = 21.756 Å, α = 89.94 °, β = 89.95 °, γ = 60.10 °
Na: neighbours 6 to 8 O at 2.27–3.04 Å
Ga: neighbours 6 O at 1.86–2.06 Å
Sn: neighbours 6 O at 1.96–2.13 Å
P: neighbours 4 O at 1.50–1.55 Å
S: neighbours 4 O at 1.44–1.49 Å
O: neighbours 0 to 1 S at 1.44–1.49 Å, 0 to 1 Sn at 1.96–2.13 Å, 0 to 1 P at 1.50–1.55 Å, 0 to 2 Na at 2.27–3.04 Å, 0 to 1 Ga at 1.86–2.06 Å
Volume 457.1 Å³ per formula unit, formation energy -2.334 eV/atom

---

### Na3Ga3TaP5SO24
Space group P1 (No. 1), 111 atoms in the conventional cell
Cell: a = 8.495 Å, b = 8.502 Å, c = 21.662 Å, α = 90.07 °, β = 90.07 °, γ = 119.94 °
Na: neighbours 6 to 8 O at 2.29–2.89 Å
Ta: neighbours 6 O at 1.89–2.05 Å
Ga: neighbours 6 O at 1.87–2.17 Å
P: neighbours 4 O at 1.49–1.60 Å
S: neighbours 4 O at 1.45–1.51 Å
O: neighbours 0 to 1 P at 1.49–1.60 Å, 0 to 1 Ga at 1.87–2.17 Å, 0 to 2 Na at 2.29–2.89 Å, 0 to 1 S at 1.45–1.51 Å, 0 to 1 Ta at 1.89–2.05 Å
Volume 451.9 Å³ per formula unit, formation energy -2.459 eV/atom

---

### NaGa3TaP3S3O24
Space group P1 (No. 1), 105 atoms in the conventional cell
Cell: a = 8.236 Å, b = 8.241 Å, c = 22.126 Å, α = 89.47 °, β = 89.40 °, γ = 60.22 °
Na: neighbours 6 to 7 O at 2.31–3.04 Å
Ta: neighbours 6 O at 1.84–2.08 Å
Ga: neighbours 6 O at 1.85–2.14 Å
P: neighbours 4 O at 1.49–1.60 Å
S: neighbours 4 O at 1.44–1.52 Å
O: neighbours 0 to 1 S at 1.44–1.52 Å, 0 to 1 Ga at 1.85–2.14 Å, 0 to 1 P at 1.49–1.60 Å, 0 to 1 Ta at 1.84–2.08 Å, 0 to 1 Na at 2.31–3.04 Å
Volume 434.5 Å³ per formula unit, formation energy -2.202 eV/atom

---

### NaGa2Ta2P5SO24
Space group P1 (No. 1), 105 atoms in the conventional cell
Cell: a = 8.440 Å, b = 8.455 Å, c = 21.878 Å, α = 89.84 °, β = 89.96 °, γ = 60.09 °
Na: neighbours 6 O at 2.33–2.64 Å
Ta: neighbours 6 O at 1.89–2.10 Å
Ga: neighbours 6 O at 1.85–2.09 Å
P: neighbours 4 O at 1.49–1.58 Å
S: neighbours 4 O at 1.44–1.50 Å
O: neighbours 0 to 1 P at 1.49–1.58 Å, 0 to 1 Ta at 1.89–2.10 Å, 0 to 1 S at 1.44–1.50 Å, 0 to 1 Ga at 1.85–2.09 Å, 0 to 1 Na at 2.33–2.64 Å
Volume 451.1 Å³ per formula unit, formation energy -2.519 eV/atom

---

NaGa2Ti2P3S3O24
Space group P1 (No. 1), 105 atoms in the conventional cell
Cell: a = 8.254 Å, b = 8.264 Å, c = 21.909 Å, α = 89.89 °, β = 89.65 °, γ = 60.07 °
Na: neighbours 6 O at 2.32–2.84 Å
Ti: neighbours 6 O at 1.79–2.09 Å
Ga: neighbours 6 O at 1.84–2.10 Å
P: neighbours 4 O at 1.49–1.57 Å
S: neighbours 4 O at 1.45–1.49 Å
O: neighbours 0 to 1 P at 1.49–1.57 Å, 0 to 1 Ti at 1.79–2.09 Å, 0 to 1 S at 1.45–1.49 Å, 0 to 1 Ga at 1.84–2.10 Å, 0 to 1 Na at 2.32–2.84 Å
Volume 431.7 Å³ per formula unit, formation energy -2.295 eV/atom

Na3Y2Ga2P3S3O24
Space group P1 (No. 1), 111 atoms in the conventional cell
Cell: a = 8.570 Å, b = 8.574 Å, c = 22.227 Å, α = 89.69 °, β = 88.76 °, γ = 60.51 °
Na: neighbours 6 to 8 O at 2.22–3.01 Å
Y: neighbours 6 to 8 O at 2.13–2.67 Å
Ga: neighbours 5 to 6 O at 1.82–2.27 Å
P: neighbours 4 O at 1.51–1.57 Å
S: neighbours 4 O at 1.45–1.49 Å
O: neighbours 0 to 1 P at 1.51–1.57 Å, 0 to 1 Ga at 1.82–2.27 Å, 0 to 2 Na at 2.22–3.01 Å, 0 to 1 S at 1.45–1.49 Å, 0 to 2 Y at 2.13–2.67 Å
Volume 473.7 Å³ per formula unit, formation energy -2.464 eV/atom

Na2YGaP2SO12
Space group P1 (No. 1), 114 atoms in the conventional cell
Cell: a = 8.662 Å, b = 8.768 Å, c = 22.009 Å, α = 91.47 °, β = 90.84 °, γ = 119.57 °
Na: neighbours 6 to 9 O at 2.20–3.05 Å
Y: neighbours 6 to 8 O at 2.13–3.16 Å
Ga: neighbours 5 to 6 O at 1.80–2.15 Å
P: neighbours 4 O at 1.49–1.58 Å
S: neighbours 4 O at 1.45–1.52 Å
O: neighbours 0 to 1 S at 1.45–1.52 Å, 0 to 1 Ga at 1.80–2.15 Å, 0 to 1 P at 1.49–1.58 Å, 0 to 2 Na at 2.20–3.05 Å, 0 to 2 Y at 2.13–3.16 Å
Volume 242.1 Å³ per formula unit, formation energy -2.561 eV/atom